MgCu2Te2O8 polymorphs (calculated, ±8 kJ/mol)

A) Cm, 170.7 Å³ per formula unit, energy above the lowest 107.2 kJ/mol; a = 11.093 Å, b = 5.756 Å, c = 6.470 Å, β = 124.3 °
   Mg: 4 O at 1.96–2.27 Å
   Cu: 5 O at 1.92–2.37 Å
   Te: 4 to 6 O at 1.88–2.25 Å
   O: 1 to 2 Te at 1.88–2.25 Å, 0 to 2 Cu at 1.92–2.37 Å, 0 to 1 Mg at 1.96–2.27 Å
B) P-1, 180.9 Å³ per formula unit, energy above the lowest 177.0 kJ/mol; a = 5.827 Å, b = 6.137 Å, c = 6.333 Å, α = 61.2 °, β = 67.2 °, γ = 72.1 °
   Mg: 6 O at 2.07–2.25 Å
   Cu: 2 to 4 O at 1.86–1.98 Å
   Te: 6 O at 1.90–2.07 Å
   O: 0 to 2 Cu at 1.86–1.98 Å, 1 to 2 Te at 1.90–2.07 Å, 0 to 1 Mg at 2.07–2.25 Å
C) P2_1/c, 160.6 Å³ per formula unit, energy above the lowest 0.0 kJ/mol; a = 6.281 Å, b = 8.800 Å, c = 11.690 Å, β = 96.3 °
   Mg: 6 O at 2.01–2.24 Å
   Cu: 5 O at 1.91–2.34 Å
   Te: 3 to 6 O at 1.84–2.24 Å
   O: 1 to 2 Te at 1.84–2.24 Å, 1 to 2 Cu at 1.91–2.34 Å, 0 to 2 Mg at 2.01–2.24 Å
D) P1, 164.9 Å³ per formula unit, energy above the lowest 169.2 kJ/mol; a = 5.495 Å, b = 6.033 Å, c = 6.309 Å, α = 116.9 °, β = 96.1 °, γ = 111.0 °
   Mg: 5 O at 2.01–2.20 Å
   Cu: 4 to 5 O at 1.93–2.41 Å
   Te: 6 O at 1.86–2.45 Å
   O: 1 to 2 Te at 1.86–2.45 Å, 0 to 2 Cu at 1.93–2.41 Å, 0 to 1 Mg at 2.01–2.20 Å